## Relaxed crystal structures (calculated, machine-learned potential, ±1.2 kcal/mol per atom)

Li12CoMn3C4P4O28
Space group Pm (No. 6), 52 atoms in the conventional cell
Cell: a = 8.468 Å, b = 6.418 Å, c = 9.811 Å, β = 96.46 °
Li ×1; neighbours 4 O at 1.87–2.12 Å
Li ×1; neighbours 4 O at 1.86–2.09 Å
Li ×2; neighbours 5 O at 2.08–2.23 Å
Li ×2; neighbours 5 O at 2.05–2.22 Å
Li ×2; neighbours 5 O at 2.07–2.23 Å
Li ×2; neighbours 5 O at 2.08–2.22 Å
Li ×1; neighbours 4 O at 1.85–2.10 Å
Li ×1; neighbours 4 O at 1.85–2.12 Å
Mn ×1; neighbours 6 O at 2.07–2.37 Å
Mn ×1; neighbours 6 O at 2.06–2.36 Å
Mn ×1; neighbours 6 O at 2.07–2.38 Å
Co ×1; neighbours 6 O at 2.04–2.26 Å
P ×1; neighbours 4 O at 1.52–1.55 Å
P ×1; neighbours 4 O at 1.52–1.55 Å
P ×1; neighbours 4 O at 1.52–1.55 Å
P ×1; neighbours 4 O at 1.52–1.55 Å
C ×1; neighbours 3 O at 1.27–1.30 Å
C ×1; neighbours 3 O at 1.27–1.30 Å
C ×1; neighbours 3 O at 1.27–1.30 Å
C ×1; neighbours 3 O at 1.27–1.30 Å
O ×1; neighbours 1 C at 1.27 Å, 1 Li at 1.85 Å, 1 Mn at 2.37 Å
O ×1; neighbours 1 C at 1.29 Å, 3 Li at 1.96–2.08 Å
O ×1; neighbours 1 C at 1.27 Å, 1 Li at 1.85 Å, 1 Mn at 2.36 Å
O ×1; neighbours 1 C at 1.30 Å, 2 Li at 2.16 Å, 1 Mn at 2.23 Å
O ×1; neighbours 1 C at 1.28 Å, 3 Li at 1.96–2.13 Å
O ×1; neighbours 1 C at 1.30 Å, 2 Li at 2.16 Å, 1 Mn at 2.24 Å
O ×2; neighbours 1 P at 1.54 Å, 2 Li at 2.05–2.12 Å, 1 Mn at 2.07 Å
O ×2; neighbours 1 P at 1.54 Å, 1 Mn at 2.06 Å, 2 Li at 2.09 Å
O ×1; neighbours 1 P at 1.52 Å, 1 Mn at 2.16 Å, 2 Li at 2.23 Å
O ×1; neighbours 1 P at 1.55 Å, 1 Mn at 2.13 Å, 2 Li at 2.18 Å
O ×1; neighbours 1 P at 1.52 Å, 1 Mn at 2.16 Å, 2 Li at 2.22 Å
O ×1; neighbours 1 P at 1.55 Å, 1 Co at 2.14 Å, 2 Li at 2.19 Å
O ×1; neighbours 1 P at 1.55 Å, 1 Mn at 2.14 Å, 2 Li at 2.18 Å
O ×1; neighbours 1 P at 1.52 Å, 1 Co at 2.09 Å, 2 Li at 2.23 Å
O ×1; neighbours 1 P at 1.55 Å, 1 Mn at 2.13 Å, 2 Li at 2.14 Å
O ×1; neighbours 1 P at 1.52 Å, 1 Mn at 2.14 Å, 2 Li at 2.22 Å
O ×2; neighbours 1 P at 1.54 Å, 1 Mn at 2.07 Å, 2 Li at 2.08–2.10 Å
O ×2; neighbours 1 P at 1.54 Å, 1 Co at 2.04 Å, 2 Li at 2.07–2.12 Å
O ×1; neighbours 1 C at 1.30 Å, 2 Li at 2.16 Å, 1 Mn at 2.22 Å
O ×1; neighbours 1 C at 1.29 Å, 3 Li at 1.95–2.08 Å
O ×1; neighbours 1 C at 1.30 Å, 1 Co at 2.14 Å, 2 Li at 2.15 Å
O ×1; neighbours 1 C at 1.27 Å, 1 Li at 1.86 Å, 1 Mn at 2.38 Å
O ×1; neighbours 1 C at 1.29 Å, 3 Li at 1.95–2.09 Å
O ×1; neighbours 1 C at 1.27 Å, 1 Li at 1.87 Å, 1 Co at 2.26 Å
Volume 529.8 Å³ per formula unit, formation energy −2754 kcal/mol

Cd3Hg
Space group P6_3/mmc (No. 194), 8 atoms in the conventional cell
Cell: a = 5.925 Å, c = 5.558 Å
Cd ×6; neighbours 8 Cd at 2.96–3.26 Å, 4 Hg at 2.96–3.26 Å
Hg ×2; neighbours 12 Cd at 2.96–3.26 Å
Volume 84.5 Å³ per formula unit, formation energy −2 kcal/mol